Relaxed crystal structures (computed, from a machine-learned potential, ±5 kJ/mol per atom)

### Al5C3N
Space group P6_3/mmc (No. 194), 18 atoms in the conventional cell
Cell: a = 3.320 Å, c = 20.796 Å
Al ×2 at 0.6667 0.3333 0.7500; neighbours 3 N at 1.92 Å, 2 C at 2.29 Å
Al ×4 at 0.0000 0.0000 0.3462; neighbours 3 C at 1.94 Å, 1 N at 2.00 Å, 3 Al at 2.92 Å
Al ×4 at 0.3333 0.6667 0.4521; neighbours 4 C at 1.91–2.16 Å, 6 Al at 2.76–2.92 Å
C ×4 at 0.6667 0.3333 0.6399; neighbours 5 Al at 1.91–2.29 Å
C ×2 at 0.0000 0.0000 0.0000; neighbours 6 Al at 2.16 Å
N ×2 at 0.0000 0.0000 0.7500; neighbours 5 Al at 1.92–2.00 Å
Volume 99.3 Å³ per formula unit, formation energy -460 kJ/mol

---

### Th5OF19
Space group Cmcm (No. 63), 100 atoms in the conventional cell
Cell: a = 23.406 Å, b = 7.194 Å, c = 8.191 Å
Th ×4 at 0.0000 0.6294 0.2500; neighbours 1 O at 2.21 Å, 8 F at 2.25–2.46 Å
Th ×8 at 0.1931 0.5127 0.2500; neighbours 11 F at 2.16–3.17 Å
Th ×8 at 0.3666 0.5000 0.5000; neighbours 9 F at 2.21–2.49 Å
O ×4 at 0.0000 0.3216 0.2500; neighbours 1 Th at 2.21 Å
F ×16 at 0.3328 0.8274 0.4900; neighbours 3 Th at 2.45–2.50 Å
F ×8 at 0.2685 0.7177 0.2500; neighbours 2 Th at 2.30 Å
F ×4 at 0.5000 0.0000 0.5000; neighbours 2 Th at 2.25 Å
F ×8 at 0.2624 0.5000 0.5000; neighbours 3 Th at 2.44–2.61 Å
F ×8 at 0.1013 0.5358 0.2500; neighbours 2 Th at 2.16–2.46 Å
F ×16 at 0.0608 0.8290 0.4149; neighbours 2 Th at 2.21–2.43 Å
F ×8 at 0.3822 0.6464 0.2500; neighbours 3 Th at 2.33–3.17 Å
F ×8 at 0.1696 0.8513 0.2500; neighbours 3 Th at 2.46–2.50 Å
Volume 344.8 Å³ per formula unit, formation energy -10125 kJ/mol


Relaxed crystal structures (±0.05 eV/atom)

NdPt
Space group Cmcm (No. 63), 8 atoms in the conventional cell
Cell: a = 3.860 Å, b = 10.822 Å, c = 4.446 Å
Nd ×4 at 0.0000 0.1382 0.7500
Pt ×4 at 0.5000 0.0876 0.2500
Volume 46.4 Å³ per formula unit, formation energy -1.134 eV/atom

Lu4B3C4
Space group P-1 (No. 2), 11 atoms in the conventional cell
Cell: a = 3.408 Å, b = 3.479 Å, c = 11.734 Å, α = 93.01 °, β = 95.96 °, γ = 90.13 °
Lu ×2 at 0.8041 0.0262 0.6503
Lu ×2 at 0.3834 0.5588 0.8591
B ×2 at 0.2636 0.5073 0.5405
B ×1 at 0.0000 0.0000 0.0000
C ×2 at 0.8854 0.0689 0.8794
C ×2 at 0.6895 0.4697 0.3309
Volume 138.2 Å³ per formula unit, formation energy -0.621 eV/atom

Zn3Mn2Nb4O16
Space group P1 (No. 1), 25 atoms in the conventional cell
Cell: a = 5.075 Å, b = 5.841 Å, c = 9.714 Å, α = 77.54 °, β = 89.85 °, γ = 88.53 °
Mn ×1 at 0.7544 0.6404 0.0055
Mn ×1 at 0.2425 0.3458 0.0031
Nb ×1 at 0.7508 0.0596 0.2252
Nb ×1 at 0.7553 0.2846 0.7491
Nb ×1 at 0.2626 0.9436 0.7802
Nb ×1 at 0.2460 0.7076 0.2509
Zn ×1 at 0.7608 0.8700 0.5318
Zn ×1 at 0.2299 0.1324 0.4501
Zn ×1 at 0.2701 0.5531 0.5632
O ×1 at 0.0755 0.0395 0.1316
O ×1 at 0.4212 0.1943 0.8689
O ×1 at 0.9350 0.9568 0.8657
O ×1 at 0.5869 0.8012 0.1339
O ×1 at 0.5547 0.3148 0.1138
O ×1 at 0.9215 0.4331 0.8936
O ×1 at 0.4393 0.6871 0.8895
O ×1 at 0.0779 0.5558 0.1112
O ×1 at 0.4436 0.9231 0.3585
O ×1 at 0.0791 0.2706 0.6493
O ×1 at 0.3590 0.4491 0.3854
O ×1 at 0.1343 0.8354 0.6150
O ×1 at 0.6321 0.5595 0.6350
O ×1 at 0.8668 0.1701 0.3784
O ×1 at 0.9435 0.7429 0.3539
O ×1 at 0.5727 0.0705 0.6487
Volume 281.1 Å³ per formula unit, formation energy -2.418 eV/atom

TaNiP2
Space group Pnma (No. 62), 16 atoms in the conventional cell
Cell: a = 5.409 Å, b = 3.330 Å, c = 12.052 Å
Ta ×4 at 0.5164 0.2500 0.8298
Ni ×4 at 0.5251 0.2500 0.5860
P ×4 at 0.6378 0.2500 0.3095
P ×4 at 0.6892 0.2500 0.0349
Volume 54.3 Å³ per formula unit, formation energy -0.769 eV/atom

Ba2MnTiO6
Space group R-3m (No. 166), 60 atoms in the conventional cell
Cell: a = 5.657 Å, c = 27.691 Å
Ba ×6 at 0.6667 0.3333 0.0483
Ba ×6 at 0.6667 0.3333 0.2036
Ti ×6 at 0.3333 0.6667 0.2596
Mn ×3 at 0.3333 0.6667 0.1667
Mn ×3 at 0.0000 0.0000 0.0000
O ×18 at 0.6739 0.8369 0.0390
O ×18 at 0.6327 0.8163 0.2101
Volume 127.9 Å³ per formula unit, formation energy -2.984 eV/atom

Cr2Fe3Si3O12
Space group Ia-3d (No. 230), 160 atoms in the conventional cell
Cell: a = 11.616 Å
Cr ×16 at 0.7500 0.7500 0.7500
Fe ×24 at 0.0000 0.2500 0.6250
Si ×24 at 0.5000 0.7500 0.3750
O ×96 at 0.5532 0.1562 0.5348
Volume 195.9 Å³ per formula unit, formation energy -2.442 eV/atom
Same arrangement of atoms: Y3Sc2Al3O12, Li3Co2Ge3O12, Co3Al2Si3O12, Ag2Ca3Si3O12

Li2SnH10O8
Space group P2_1/c (No. 14), 42 atoms in the conventional cell
Cell: a = 4.931 Å, b = 6.927 Å, c = 10.495 Å, β = 107.76 °
Li ×4 at 0.6149 0.2245 0.6798
Sn ×2 at 0.0000 0.5000 0.5000
H ×4 at 0.0971 0.1726 0.5990
H ×4 at 0.6478 0.5479 0.6367
H ×4 at 0.3403 0.7803 0.5839
H ×4 at 0.9481 0.9729 0.7073
H ×4 at 0.7835 0.9060 0.5589
O ×4 at 0.2277 0.2544 0.5702
O ×4 at 0.8048 0.4580 0.6439
O ×4 at 0.3138 0.6661 0.6312
O ×4 at 0.8041 0.0123 0.6229
Volume 170.7 Å³ per formula unit, formation energy -1.437 eV/atom

CsAgCl2
Space group Cmcm (No. 63), 16 atoms in the conventional cell
Cell: a = 4.288 Å, b = 19.134 Å, c = 5.608 Å
Cs ×4 at 0.5000 0.9183 0.2500
Ag ×4 at 0.5000 0.7000 0.2500
Cl ×4 at 0.0000 0.7786 0.2500
Cl ×4 at 0.5000 0.5682 0.2500
Volume 115.0 Å³ per formula unit, formation energy -1.500 eV/atom